## Lowest-energy products of mixtures of solids, 0 K (calculated, from a machine-learned potential)

WS2 + Y2S3: no products of lower energy found
SrI2 + TbI3: no products of lower energy found
GeF4 + BiF3: no products of lower energy found
HgTe + Nd2Te3: no products of lower energy found
3 RuSe2 + 13 Sn ⟶ Ru3Sn7 + 6 SnSe   -79 ± 19 kcal/mol
B2S3 + SnS2: no products of lower energy found
2 PbS2 + 4 NiS ⟶ Ni3S4 + NiS2 + 2 PbS   -21 ± 7 kcal/mol
HBr + ZnBr2: no products of lower energy found
Sm2Te3 + ZnTe: no products of lower energy found
Fe2O3 + ZrO2: no products of lower energy found